Crystal structure (computed, ±0.03 eV/atom)

### Rb2CoCl4
Space group Pna2_1 (No. 33), 28 atoms in the conventional cell
Cell: a = 9.202 Å, b = 12.617 Å, c = 7.103 Å
Rb ×4 at 0.9818 0.1772 0.2536; neighbours 9 Cl at 3.25–3.79 Å
Rb ×4 at 0.1262 0.5802 0.2529; neighbours 9 Cl at 3.25–4.20 Å
Co ×4 at 0.2236 0.9249 0.2511; neighbours 4 Cl at 2.25–2.27 Å
Cl ×4 at 0.6844 0.9080 0.7544; neighbours 1 Co at 2.27 Å, 5 Rb at 3.25–3.60 Å
Cl ×4 at 0.6760 0.1511 0.4948; neighbours 1 Co at 2.26 Å, 4 Rb at 3.29–3.45 Å
Cl ×4 at 0.0210 0.0872 0.7464; neighbours 1 Co at 2.26 Å, 4 Rb at 3.25–3.79 Å
Cl ×4 at 0.3214 0.8455 0.5058; neighbours 1 Co at 2.25 Å, 5 Rb at 3.30–4.20 Å
Volume 206.2 Å³ per formula unit, formation energy -1.797 eV/atom